Crystal structure (computed, machine-learned potential, ±0.7 kcal/mol per atom)

### Li2NiFe3O8
Space group P1 (No. 1), 56 atoms in the conventional cell
Cell: a = 8.099 Å, b = 8.115 Å, c = 8.169 Å, α = 89.93 °, β = 89.76 °, γ = 89.86 °
Li ×1 at 0.8750 0.1237 0.3716; neighbours 6 O at 2.06–2.12 Å
Li ×1 at 0.7483 0.2469 0.7466; neighbours 4 O at 1.91–1.98 Å
Li ×1 at 0.7515 0.7489 0.2481; neighbours 4 O at 1.93–1.95 Å
Li ×1 at 0.6300 0.8802 0.8739; neighbours 6 O at 2.07–2.10 Å
Li ×1 at 0.3737 0.3758 0.6260; neighbours 6 O at 2.02–2.11 Å
Li ×1 at 0.2485 0.2497 0.2458; neighbours 4 O at 1.91–1.96 Å
Li ×1 at 0.2475 0.7484 0.7462; neighbours 4 O at 1.90–1.97 Å
Li ×1 at 0.1226 0.6230 0.1293; neighbours 6 O at 2.02–2.06 Å
Fe ×1 at 0.8748 0.3800 0.1219; neighbours 6 O at 1.83–1.95 Å
Fe ×1 at 0.8801 0.6229 0.8766; neighbours 6 O at 1.84–1.94 Å
Fe ×1 at 0.8778 0.8780 0.6222; neighbours 6 O at 1.77–1.95 Å
Fe ×1 at 0.6230 0.1242 0.1222; neighbours 6 O at 1.76–1.96 Å
Fe ×1 at 0.6207 0.3770 0.3766; neighbours 6 O at 1.77–1.96 Å
Fe ×1 at 0.6198 0.6236 0.6287; neighbours 6 O at 1.91–2.07 Å
Fe ×1 at 0.3785 0.1220 0.8781; neighbours 6 O at 1.81–1.95 Å
Fe ×1 at 0.3758 0.8693 0.1202; neighbours 6 O at 1.93–2.06 Å
Fe ×1 at 0.3742 0.6208 0.3794; neighbours 6 O at 1.81–1.95 Å
Fe ×1 at 0.1230 0.3766 0.8805; neighbours 6 O at 1.84–1.94 Å
Fe ×1 at 0.1267 0.1285 0.6206; neighbours 6 O at 1.93–2.07 Å
Fe ×1 at 0.1219 0.8771 0.3762; neighbours 6 O at 1.82–1.95 Å
Ni ×1 at 0.0024 0.4982 0.4998; neighbours 4 O at 1.90–1.94 Å
Ni ×1 at 0.4983 0.5014 1.0000; neighbours 4 O at 1.90–1.93 Å
Ni ×1 at 0.5028 0.0041 0.5023; neighbours 4 O at 1.90–1.95 Å
Ni ×1 at 0.9956 0.9990 0.0047; neighbours 4 O at 1.90–1.93 Å
O ×1 at 0.8966 0.8695 0.3948; neighbours 2 Fe at 1.83–1.87 Å, 2 Li at 1.95–2.08 Å
O ×1 at 0.8842 0.0959 0.6282; neighbours 2 Fe at 1.77–1.98 Å, 2 Li at 1.91–2.11 Å
O ×1 at 0.8868 0.3871 0.8877; neighbours 3 Fe at 1.92 Å, 1 Li at 1.98 Å
O ×1 at 0.8719 0.6047 0.1022; neighbours 2 Fe at 1.83–1.85 Å, 2 Li at 1.93–2.05 Å
O ×1 at 0.8842 0.8525 0.8567; neighbours 2 Fe at 1.87–1.93 Å, 1 Ni at 1.92 Å, 1 Li at 2.07 Å
O ×1 at 0.8727 0.6389 0.6392; neighbours 1 Ni at 1.92 Å, 3 Fe at 1.94–2.05 Å
O ×1 at 0.8583 0.3840 0.3490; neighbours 2 Fe at 1.86–1.94 Å, 1 Ni at 1.94 Å, 1 Li at 2.12 Å
O ×1 at 0.8542 0.1477 0.1216; neighbours 2 Fe at 1.88 Å, 1 Ni at 1.91 Å, 1 Li at 2.06 Å
O ×1 at 0.6505 0.8659 0.6210; neighbours 2 Fe at 1.84–1.98 Å, 1 Ni at 1.91 Å, 1 Li at 2.08 Å
O ×1 at 0.6479 0.6218 0.8651; neighbours 2 Fe at 1.88–1.94 Å, 1 Ni at 1.90 Å, 1 Li at 2.10 Å
O ×1 at 0.6348 0.3645 0.1374; neighbours 1 Ni at 1.93 Å, 3 Fe at 1.95 Å
O ×1 at 0.6214 0.1472 0.3548; neighbours 2 Fe at 1.87–1.91 Å, 1 Ni at 1.93 Å, 1 Li at 2.07 Å
O ×1 at 0.6318 0.3815 0.5923; neighbours 2 Fe at 1.77–1.99 Å, 2 Li at 1.92–2.11 Å
O ×1 at 0.6084 0.6080 0.3764; neighbours 3 Fe at 1.88–2.07 Å, 1 Li at 1.93 Å
O ×1 at 0.6213 0.9070 0.1276; neighbours 2 Fe at 1.76–2.01 Å, 2 Li at 1.93–2.09 Å
O ×1 at 0.6042 0.1336 0.8959; neighbours 2 Fe at 1.84–1.86 Å, 2 Li at 1.92–2.07 Å
O ×1 at 0.3853 0.6236 0.6005; neighbours 2 Fe at 1.81–1.91 Å, 2 Li at 1.92–2.02 Å
O ×1 at 0.3917 0.3940 0.3740; neighbours 2 Fe at 1.85 Å, 2 Li at 1.96–2.07 Å
O ×1 at 0.3920 0.1221 0.1101; neighbours 3 Fe at 1.87–2.06 Å, 1 Li at 1.91 Å
O ×1 at 0.3752 0.8990 0.8862; neighbours 2 Fe at 1.81–1.93 Å, 2 Li at 1.97–2.07 Å
O ×1 at 0.3741 0.6332 0.1476; neighbours 2 Fe at 1.90–1.93 Å, 1 Ni at 1.90 Å, 1 Li at 2.04 Å
O ×1 at 0.3619 0.8613 0.3715; neighbours 3 Fe at 1.95–2.06 Å, 1 Ni at 1.95 Å
O ×1 at 0.3691 0.1254 0.6516; neighbours 2 Fe at 1.85–1.98 Å, 1 Ni at 1.90 Å, 1 Li at 2.04 Å
O ×1 at 0.3525 0.3590 0.8819; neighbours 2 Fe at 1.86–1.93 Å, 1 Ni at 1.92 Å, 1 Li at 2.10 Å
O ×1 at 0.1424 0.6410 0.3755; neighbours 2 Fe at 1.88–1.92 Å, 1 Ni at 1.91 Å, 1 Li at 2.02 Å
O ×1 at 0.1309 0.8761 0.1499; neighbours 2 Fe at 1.85–2.00 Å, 1 Ni at 1.90 Å, 1 Li at 2.06 Å
O ×1 at 0.1384 0.1376 0.8740; neighbours 1 Ni at 1.93 Å, 3 Fe at 1.94–2.07 Å
O ×1 at 0.1210 0.3654 0.6508; neighbours 2 Fe at 1.88–1.94 Å, 1 Ni at 1.90 Å, 1 Li at 2.06 Å
O ×1 at 0.1278 0.1006 0.3862; neighbours 2 Fe at 1.82–1.93 Å, 2 Li at 1.93–2.06 Å
O ×1 at 0.1097 0.8777 0.6084; neighbours 3 Fe at 1.88–2.04 Å, 1 Li at 1.90 Å
O ×1 at 0.1066 0.6031 0.8783; neighbours 2 Fe at 1.84 Å, 2 Li at 1.96–2.06 Å
O ×1 at 0.0999 0.3720 0.1059; neighbours 2 Fe at 1.83–1.85 Å, 2 Li at 1.93–2.05 Å
Volume 134.2 Å³ per formula unit, formation energy −492 kcal/mol

* * *

Crystal structures (±5 kJ/mol per atom)

### Ce11MnS16
Space group P2_12_12 (No. 18), 56 atoms in the conventional cell
Cell: a = 8.477 Å, b = 16.992 Å, c = 8.606 Å
Ce ×4 at 0.1281 0.3739 0.7434; neighbours 8 S at 2.83–3.08 Å
Ce ×4 at 0.7535 0.3153 0.5004; neighbours 8 S at 2.84–3.28 Å
Ce ×4 at 0.5010 0.2492 0.8785; neighbours 8 S at 2.83–3.10 Å
Ce ×4 at 0.8724 0.1231 0.7478; neighbours 8 S at 2.83–3.14 Å
Ce ×4 at 0.2562 0.0596 0.9900; neighbours 8 S at 2.83–3.12 Å
Ce ×2 at 0.0000 0.0000 0.3719; neighbours 8 S at 2.87–3.03 Å
Mn ×2 at 0.5000 0.0000 0.5671; neighbours 6 S at 2.63–2.85 Å
S ×4 at 0.6757 0.2898 0.1766; neighbours 6 Ce at 2.88–3.04 Å
S ×4 at 0.4263 0.3345 0.5756; neighbours 6 Ce at 2.87–3.05 Å
S ×4 at 0.0697 0.3493 0.4165; neighbours 1 Mn at 2.63 Å, 5 Ce at 2.84–3.28 Å
S ×4 at 0.8245 0.2865 0.8233; neighbours 6 Ce at 2.85–3.12 Å
S ×4 at 0.1864 0.0351 0.6641; neighbours 5 Ce at 2.83–3.14 Å, 1 Mn at 2.85 Å
S ×4 at 0.9306 0.0879 0.0737; neighbours 6 Ce at 2.86–3.08 Å
S ×4 at 0.5804 0.0905 0.9385; neighbours 5 Ce at 2.83–3.02 Å
S ×4 at 0.3245 0.0378 0.3158; neighbours 1 Mn at 2.70 Å, 5 Ce at 2.86–3.02 Å
Volume 619.8 Å³ per formula unit, formation energy −6272 kJ/mol

### BaNb4O14
Space group P1 (No. 1), 19 atoms in the conventional cell
Cell: a = 7.236 Å, b = 7.390 Å, c = 7.474 Å, α = 60.54 °, β = 89.46 °, γ = 63.43 °
Ba ×1 at 0.3757 0.1004 0.4622; neighbours 8 O at 2.69–3.29 Å
Nb ×1 at 0.0605 0.9487 0.0808; neighbours 6 O at 1.82–2.38 Å
Nb ×1 at 0.4777 0.5382 0.9884; neighbours 6 O at 1.85–2.31 Å
Nb ×1 at 0.5086 0.0334 0.9795; neighbours 6 O at 1.85–2.20 Å
Nb ×1 at 0.5434 0.5220 0.4867; neighbours 7 O at 1.82–2.25 Å
O ×1 at 0.9031 0.3171 0.5507; neighbours 1 O at 1.32 Å, 1 Nb at 2.25 Å, 1 Ba at 3.29 Å
O ×1 at 0.9555 0.3113 0.1995; neighbours 1 O at 1.32 Å, 1 Ba at 2.90 Å
O ×1 at 0.4675 0.2577 0.6977; neighbours 2 Nb at 1.85–2.13 Å, 1 Ba at 2.76 Å
O ×1 at 0.8427 0.2741 0.0967; neighbours 1 O at 1.32 Å, 2 Nb at 2.27–2.31 Å
O ×1 at 0.4756 0.6252 0.7090; neighbours 2 Nb at 1.86–2.12 Å, 1 Ba at 2.76 Å
O ×1 at 0.8079 0.9370 0.0764; neighbours 2 Nb at 1.87–1.97 Å
O ×1 at 0.8402 0.2654 0.7273; neighbours 1 O at 1.32 Å, 2 Nb at 2.13–2.38 Å
O ×1 at 0.4479 0.2730 0.0744; neighbours 2 Nb at 1.85–2.09 Å, 1 Ba at 2.69 Å
O ×1 at 0.5610 0.7924 0.3240; neighbours 2 Nb at 1.82–2.20 Å, 1 Ba at 2.76 Å
O ×1 at 0.1934 0.7594 0.9630; neighbours 2 Nb at 1.91 Å
O ×1 at 0.5475 0.4083 0.3130; neighbours 2 Nb at 1.86–2.09 Å, 1 Ba at 2.82 Å
O ×1 at 0.2118 0.1185 0.9757; neighbours 2 Nb at 1.91–1.95 Å
O ×1 at 0.2188 0.7321 0.3582; neighbours 2 Nb at 1.82–2.04 Å
O ×1 at 0.5601 0.7870 0.9361; neighbours 2 Nb at 1.88–2.04 Å, 1 Ba at 2.99 Å
Volume 299.6 Å³ per formula unit, formation energy −4306 kJ/mol

### Tb4N2Se3
Space group C2/m (No. 12), 18 atoms in the conventional cell
Cell: a = 13.252 Å, b = 3.922 Å, c = 10.213 Å, β = 130.00 °
Tb ×4 at 0.7934 0.5000 0.8540; neighbours 1 N at 2.15 Å, 5 Se at 2.83–3.15 Å
Tb ×4 at 0.6145 0.5000 0.3607; neighbours 3 N at 2.24–2.35 Å, 3 Se at 2.95–3.02 Å
Se ×4 at 0.6058 0.0000 0.7707; neighbours 5 Tb at 2.83–3.15 Å
Se ×2 at 0.0000 0.0000 0.0000; neighbours 6 Tb at 2.88–2.95 Å
N ×4 at 0.2113 0.5000 0.3602; neighbours 4 Tb at 2.15–2.35 Å
Volume 203.3 Å³ per formula unit, formation energy −1762 kJ/mol

### Be3Cd4Si3SO12
Space group P-43n (No. 218), 46 atoms in the conventional cell
Cell: a = 8.423 Å
Be ×6 at 0.2500 0.5000 0.0000; neighbours 4 O at 1.63 Å
Cd ×8 at 0.3292 0.6708 0.3292; neighbours 3 O at 2.18 Å, 1 S at 2.49 Å
Si ×6 at 0.7500 0.0000 0.5000; neighbours 4 O at 1.62 Å
S ×2 at 0.0000 0.0000 0.0000; neighbours 4 Cd at 2.49 Å
O ×24 at 0.8564 0.4272 0.8561; neighbours 1 Si at 1.62 Å, 1 Be at 1.63 Å, 1 Cd at 2.18 Å
Volume 298.8 Å³ per formula unit, formation energy −5651 kJ/mol

### Mg4Ho13Zn54
Space group P6_3/mmc (No. 194), 142 atoms in the conventional cell
Cell: a = 14.287 Å, c = 13.868 Å
Ho ×12 at 0.2066 0.4132 0.0499; neighbours 16 Zn at 2.97–3.20 Å, 2 Mg at 3.79 Å, 1 Ho at 4.61 Å
Ho ×6 at 0.5399 0.0798 0.2500; neighbours 14 Zn at 2.97–3.30 Å, 3 Mg at 3.14–3.60 Å, 2 Ho at 4.48 Å
Ho ×6 at 0.8742 0.7485 0.2500; neighbours 17 Zn at 2.95–3.80 Å, 6 Ho at 4.48–4.66 Å
Ho ×2 at 0.0000 0.0000 0.0000; neighbours 14 Zn at 2.83–3.47 Å, 6 Ho at 4.66 Å
Mg ×2 at 0.3333 0.6667 0.7500; neighbours 12 Zn at 2.77–3.11 Å, 3 Ho at 3.14 Å
Mg ×6 at 0.5000 0.0000 0.0000; neighbours 8 Zn at 2.59–2.73 Å, 6 Ho at 3.60–3.79 Å
Zn ×12 at 0.6035 0.2070 0.0564; neighbours 6 Zn at 2.59–2.97 Å, 2 Mg at 2.68–3.11 Å, 3 Ho at 3.09–3.11 Å
Zn ×12 at 0.2336 0.4672 0.6589; neighbours 5 Zn at 2.53–2.59 Å, 1 Mg at 2.77 Å, 4 Ho at 2.95–3.13 Å
Zn ×12 at 0.1983 0.0000 0.0000; neighbours 6 Zn at 2.54–2.83 Å, 5 Ho at 2.83–3.80 Å
Zn ×6 at 0.2696 0.5392 0.2500; neighbours 10 Zn at 2.55–2.73 Å, 2 Ho at 3.18 Å
Zn ×12 at 0.0877 0.3644 0.2500; neighbours 8 Zn at 2.53–2.99 Å, 4 Ho at 3.14–3.30 Å
Zn ×24 at 0.3583 0.0340 0.1050; neighbours 4 Zn at 2.53–3.03 Å, 1 Mg at 2.73 Å, 4 Ho at 3.06–3.18 Å
Zn ×4 at 0.3333 0.6667 0.0948; neighbours 9 Zn at 2.62–2.67 Å, 3 Ho at 3.20 Å
Zn ×12 at 0.5649 0.1298 0.6462; neighbours 1 Mg at 2.59 Å, 7 Zn at 2.62–2.99 Å, 3 Ho at 2.97–3.17 Å
Zn ×12 at 0.0958 0.1915 0.1560; neighbours 6 Zn at 2.59–2.85 Å, 4 Ho at 3.10–3.21 Å
Zn ×2 at 0.0000 0.0000 0.2500; neighbours 6 Zn at 2.70 Å, 5 Ho at 3.11–3.47 Å
Volume 1225.7 Å³ per formula unit, formation energy −2057 kJ/mol

### Mg3B
Space group Pm-3m (No. 221), 4 atoms in the conventional cell
Cell: a = 4.031 Å
Mg ×3 at 0.0000 0.5000 0.0000; neighbours 8 Mg at 2.85 Å
B ×1 at 0.5000 0.5000 0.5000
Volume 65.5 Å³ per formula unit, formation energy 210 kJ/mol

### Co3OF5
Space group Amm2 (No. 38), 36 atoms in the conventional cell
Cell: a = 3.101 Å, b = 6.636 Å, c = 19.316 Å
Co ×2 at 0.5000 0.5000 0.4999; neighbours 6 F at 2.00–2.02 Å
Co ×2 at 0.0000 0.5000 0.0013; neighbours 2 O at 1.78–1.87 Å, 4 F at 2.04 Å
Co ×2 at 0.5000 0.0000 0.3475; neighbours 2 O at 1.90 Å, 4 F at 2.02–2.10 Å
Co ×2 at 0.0000 0.0000 0.1714; neighbours 6 F at 1.99–2.03 Å
Co ×2 at 0.0000 0.5000 0.3288; neighbours 6 F at 1.98–2.04 Å
Co ×2 at 0.5000 0.5000 0.1543; neighbours 2 O at 1.95 Å, 4 F at 2.03–2.08 Å
O ×2 at 0.0000 0.0000 0.4046; neighbours 3 Co at 1.87–1.90 Å
O ×2 at 0.0000 0.5000 0.0935; neighbours 3 Co at 1.78–1.95 Å
F ×4 at 0.5000 0.1989 0.4988; neighbours 3 Co at 2.00–2.04 Å
F ×4 at 0.5000 0.3011 0.3318; neighbours 3 Co at 2.02–2.04 Å
F ×2 at 0.0000 0.0000 0.2744; neighbours 3 Co at 1.99–2.10 Å
F ×2 at 0.0000 0.5000 0.4327; neighbours 3 Co at 2.01–2.02 Å
F ×4 at 0.5000 0.8027 0.1685; neighbours 3 Co at 2.03 Å
F ×2 at 0.0000 0.0000 0.0670; neighbours 3 Co at 2.02 Å
F ×2 at 0.0000 0.5000 0.2264; neighbours 3 Co at 1.98–2.08 Å
Volume 99.4 Å³ per formula unit, formation energy −1781 kJ/mol

### K2HgSCl2O4
Space group C2/m (No. 12), 40 atoms in the conventional cell
Cell: a = 13.176 Å, b = 5.902 Å, c = 10.465 Å, β = 98.96 °
K ×4 at 0.4982 0.5000 0.2785; neighbours 5 O at 2.84–2.98 Å, 4 Cl at 3.04–3.15 Å
K ×4 at 0.6856 0.0000 0.1047; neighbours 8 O at 2.69–3.45 Å, 2 Cl at 3.13–4.00 Å
Hg ×4 at 0.3414 0.0000 0.4409; neighbours 1 S at 2.39 Å, 4 Cl at 2.41–2.96 Å
S ×4 at 0.2993 0.0000 0.2106; neighbours 3 O at 1.47 Å, 1 Hg at 2.39 Å
Cl ×4 at 0.6581 0.5000 0.5358; neighbours 3 Hg at 2.75–2.96 Å, 3 K at 3.04–4.00 Å
Cl ×4 at 0.4335 0.0000 0.6588; neighbours 1 Hg at 2.41 Å, 3 K at 3.13 Å
O ×8 at 0.3422 0.7957 0.1581; neighbours 1 S at 1.47 Å, 3 K at 2.69–2.97 Å
O ×4 at 0.6862 0.5000 0.1779; neighbours 1 S at 1.48 Å, 3 K at 2.84–3.05 Å
O ×4 at 0.5000 0.3988 0.0000; neighbours 1 O at 1.20 Å, 4 K at 2.98–3.45 Å
Volume 201.0 Å³ per formula unit, formation energy −1419 kJ/mol